## Relaxed crystal structures (computed, machine-learned potential, ±1.2 kcal/mol per atom)

AuAsO3
Space group C2/c (No. 15), 40 atoms in the conventional cell
Cell: a = 12.437 Å, b = 9.558 Å, c = 5.233 Å, β = 100.04 °
As ×8 at 0.7852 0.4094 0.7820; neighbours 4 O at 1.62–1.75 Å
Au ×4 at 0.0000 0.0842 0.2500; neighbours 2 O at 2.02 Å
Au ×4 at 0.0000 0.7576 0.2500; neighbours 2 O at 2.06 Å
O ×8 at 0.6547 0.4261 0.6812; neighbours 1 As at 1.62 Å, 1 Au at 2.02 Å
O ×8 at 0.8371 0.2497 0.7822; neighbours 1 As at 1.66 Å, 1 Au at 2.06 Å
O ×8 at 0.8451 0.4833 0.0761; neighbours 2 As at 1.74 Å
Volume 76.6 Å³ per formula unit, formation energy -93 kcal/mol

PrAuAs2
Space group Pbcm (No. 57), 32 atoms in the conventional cell
Cell: a = 5.780 Å, b = 20.346 Å, c = 5.751 Å
Pr ×4 at 0.5149 0.1161 0.2500; neighbours 8 As at 3.00–3.22 Å, 4 Au at 3.39 Å, 4 Pr at 4.07 Å
Pr ×4 at 0.0161 0.3794 0.2500; neighbours 8 As at 2.99–3.18 Å, 4 Au at 3.33 Å, 4 Pr at 4.07 Å
As ×8 at 0.2215 0.5011 0.5281; neighbours 2 As at 2.55–2.58 Å, 4 Pr at 3.07–3.22 Å
As ×4 at 0.0145 0.1601 0.2500; neighbours 4 Au at 2.73–2.75 Å, 4 Pr at 2.99–3.03 Å
As ×4 at 0.5153 0.3411 0.2500; neighbours 4 Au at 2.74 Å, 4 Pr at 2.99–3.00 Å
Au ×4 at 0.2338 0.7500 0.5000; neighbours 4 As at 2.73–2.76 Å, 4 Au at 2.87–2.90 Å, 4 Pr at 3.33–3.41 Å
Au ×4 at 0.7312 0.7500 0.5000; neighbours 4 As at 2.74 Å, 4 Au at 2.87–2.90 Å, 4 Pr at 3.34–3.39 Å
Volume 84.5 Å³ per formula unit, formation energy -83 kcal/mol

PrAuAs2
Space group Cmce (No. 64), 32 atoms in the conventional cell
Cell: a = 5.734 Å, b = 5.763 Å, c = 20.369 Å
Pr ×8 at 0.0000 0.7656 0.1179; neighbours 8 As at 2.99–3.19 Å, 4 Au at 3.37 Å, 4 Pr at 4.06 Å
As ×8 at 0.7210 0.5000 0.5000; neighbours 1 As at 2.53 Å, 4 Pr at 3.12–3.19 Å
As ×8 at 0.0000 0.2651 0.1595; neighbours 4 Au at 2.74–2.75 Å, 4 Pr at 2.99–3.01 Å
Au ×8 at 0.7500 0.4824 0.7500; neighbours 4 As at 2.74–2.75 Å, 4 Au at 2.87 Å, 4 Pr at 3.37 Å
Volume 84.1 Å³ per formula unit, formation energy -82 kcal/mol